Relaxed crystal structure (calculated, from a machine-learned potential, ±1.2 kcal/mol per atom)

### PdN
Space group P6_3/mmc (No. 194), 4 atoms in the conventional cell
Cell: a = 3.001 Å, c = 5.377 Å
Pd ×2 at 0.0000 0.0000 0.0000; neighbours 6 N at 2.19 Å
N ×2 at 0.6667 0.3333 0.7500; neighbours 6 Pd at 2.19 Å
Volume 21.0 Å³ per formula unit, formation energy 52 kcal/mol
Same arrangement of atoms: PbS, ZrN, AgN, BaO